Polymorphs of RbPrW2O8 (calculated, machine-learned potential, ±7 meV/atom)

A) Pbcn, 198.0 Å³ per formula unit, energy above the lowest 0 meV/atom
   Rb: 10 O at 2.80–3.74 Å
   Pr: 8 O at 2.38–2.62 Å
   W: 6 O at 1.73–2.83 Å
   O: 1 W at 1.73 Å, 3 Rb at 2.80–3.74 Å
   O: 1 W at 1.77 Å, 1 Pr at 2.43 Å, 1 Rb at 3.38 Å
   O: 2 W at 1.85–2.83 Å, 2 Pr at 2.42–2.62 Å
   O: 2 W at 1.83–2.46 Å, 1 Pr at 2.38 Å, 1 Rb at 3.05 Å

B) P-3m1, 245.2 Å³ per formula unit, energy above the lowest 71 meV/atom
   Rb: 12 O at 2.97–3.49 Å
   Pr: 6 O at 2.35 Å
   W: 4 O at 1.74–1.79 Å
   O: 1 W at 1.79 Å, 1 Pr at 2.35 Å, 1 Rb at 2.97 Å
   O: 1 W at 1.74 Å, 3 Rb at 3.49 Å


Polymorphs of Pr2S3O20

A) C2/c, 326.1 Å³ per formula unit, relative energy 2 meV/atom; a = 9.719 Å, b = 6.794 Å, c = 19.925 Å, β = 97.4 °
   Pr: 10 O at 2.32–3.28 Å
   S: 4 O at 1.46 Å
   O: 0 to 1 S at 1.46 Å, 0 to 2 Pr at 2.32–3.28 Å, 0 to 1 O at 1.20 Å
B) Cc, 356.6 Å³ per formula unit, relative energy 163 meV/atom; a = 12.149 Å, b = 5.621 Å, c = 21.722 Å, β = 105.9 °
   Pr: 9 O at 2.27–3.29 Å
   S: 4 O at 1.45–1.57 Å
   O: 0 to 1 S at 1.45–1.57 Å, 0 to 2 Pr at 2.27–3.29 Å, 0 to 1 O at 1.20–1.45 Å
C) C2/c, 349.7 Å³ per formula unit, relative energy 445 meV/atom; a = 11.696 Å, b = 6.095 Å, c = 19.739 Å, β = 96.2 °
   Pr: 8 O at 2.30–2.89 Å
   S: 4 O at 1.47–1.49 Å
   O: 0 to 1 S at 1.47–1.49 Å, 0 to 1 Pr at 2.30–2.89 Å, 0 to 1 O at 1.20 Å
D) P-1, 365.7 Å³ per formula unit, relative energy 0 meV/atom; a = 6.242 Å, b = 6.265 Å, c = 20.840 Å, α = 88.8 °, β = 89.1 °, γ = 63.8 °
   Pr: 8 to 9 O at 2.35–3.34 Å
   S: 4 O at 1.47–1.48 Å
   O: 0 to 1 S at 1.47–1.48 Å, 0 to 1 Pr at 2.35–3.34 Å, 0 to 1 O at 1.20 Å


Lowest-energy products of mixtures of solids, 0 K

Pr2S3 + FeS: no products of lower energy found
LaBr3 + PdBr2: no products of lower energy found
3 SiS2 + 4 Er → 3 Si + 2 Er2S3   -16.88 ± 0.4 eV
BaO + Ni: no products of lower energy found
Hg2Br2 + SnBr4 → 2 HgBr2 + SnBr2   -0.06 ± 0.07 eV
RbI + AcI3: no products of lower energy found
AgF + RuF3: no products of lower energy found
HgSe + Yb2Se3: no products of lower energy found


Bond lengths by coordination number

| bond | neighbours | average length, median (Å) | average length, middle 80% (Å) | crystals | example |
| --- | --- | --- | --- | --- | --- |
| Pr(III)–S | 6 | 2.83 | 2.79–2.85 | 11 | LiPrS2 |
| Pr(III)–S | 8 | 2.96 | 2.93–3.01 | 13 | PrLu3S6 |


Lowest-energy products of mixtures of solids, 0 K

2 Pr2S3 + As2S3 = Pr4As2S9   -19 ± 30 kJ/mol
AlI3 + CeI3: no products of lower energy found
3 ReSe2 + 4 Pu = 3 Re + 2 Pu2Se3   -1514 ± 50 kJ/mol
InBr3 + TaBr5: no products of lower energy found


Polymorphs of MgPr2S4 (±5 kJ/mol)

A) I-42d, 148.9 Å³ per formula unit, energy above the lowest 13.5 kJ/mol; a = 8.247 Å, c = 8.756 Å
   Pr: 8 S at 2.76–3.13 Å
   Mg: 4 S at 2.61 Å
   S: 1 Mg at 2.61 Å, 4 Pr at 2.76–3.13 Å

B) Fd-3m, 184.6 Å³ per formula unit, energy above the lowest 41.6 kJ/mol; a = 11.387 Å
   Pr: 6 S at 2.82 Å
   Mg: 4 S at 2.51 Å
   S: 1 Mg at 2.51 Å, 3 Pr at 2.82 Å

C) Pca2_1, 161.3 Å³ per formula unit, energy above the lowest 0.0 kJ/mol; a = 12.930 Å, b = 7.766 Å, c = 12.850 Å
   Pr: 6 to 7 S at 2.74–3.10 Å
   Mg: 6 S at 2.51–2.81 Å
   S: 1 to 2 Mg at 2.51–2.81 Å, 3 to 4 Pr at 2.74–3.10 Å

D) P-1, 164.4 Å³ per formula unit, energy above the lowest 60.1 kJ/mol; a = 6.685 Å, b = 10.008 Å, c = 10.929 Å, α = 66.0 °, β = 86.7 °, γ = 79.8 °
   Pr: 6 to 7 S at 2.76–3.17 Å
   Mg: 5 S at 2.40–2.74 Å
   S: 1 to 2 Mg at 2.40–2.74 Å, 3 to 4 Pr at 2.76–3.17 Å